## Polymorphs of MnSbO4 (calculated, from a machine-learned potential, ±4 kJ/mol)

a) C222_1, 73.2 Å³ per formula unit, relative energy 54.6 kJ/mol; a = 5.535 Å, b = 9.560 Å, c = 5.537 Å
   Mn: 6 O at 1.89–2.14 Å
   Sb: 6 O at 1.93–2.02 Å
   O: 1 to 2 Mn at 1.89–2.14 Å, 1 to 2 Sb at 1.93–2.02 Å
b) Cmmm, 66.9 Å³ per formula unit, relative energy 0.0 kJ/mol; a = 6.405 Å, b = 6.988 Å, c = 2.988 Å
   Mn: 6 O at 1.93–2.20 Å
   Sb: 6 O at 1.97 Å
   O: 1 to 2 Mn at 1.93–2.20 Å, 1 to 2 Sb at 1.97 Å
c) Cm, 72.8 Å³ per formula unit, relative energy 66.6 kJ/mol; a = 10.398 Å, b = 3.866 Å, c = 7.808 Å, β = 112.0 °
   Mn: 6 O at 1.88–2.18 Å
   Sb: 6 O at 1.93–2.03 Å
   O: 1 to 2 Sb at 1.93–2.03 Å, 1 to 2 Mn at 1.88–2.18 Å
d) Pmn2_1, 72.7 Å³ per formula unit, relative energy 66.8 kJ/mol; a = 3.866 Å, b = 7.807 Å, c = 9.638 Å
   Mn: 6 O at 1.89–2.19 Å
   Sb: 6 O at 1.93–2.03 Å
   O: 1 to 2 Sb at 1.93–2.03 Å, 1 to 2 Mn at 1.89–2.19 Å

* * *

## Polymorphs of MnSe (±1.3 kJ/mol)

A) P4/nmm, 46.6 Å³ per formula unit, relative energy 22.6 kJ/mol; a = 4.513 Å, c = 4.581 Å; origin choice 2
   Mn (0.750, 0.250, 0.000): 4 Se at 2.59 Å
   Se (0.250, 0.250, 0.723): 4 Mn at 2.59 Å
B) Fm-3m, 40.3 Å³ per formula unit, relative energy 0.0 kJ/mol; a = 5.441 Å
   Mn (0.000, 0.000, 0.500): 6 Se at 2.72 Å
   Se (0.500, 0.000, 0.500): 6 Mn at 2.72 Å
C) F-43m, 51.2 Å³ per formula unit, relative energy 1.9 kJ/mol; a = 5.893 Å
   Mn (0.500, 0.000, 0.500): 4 Se at 2.55 Å
   Se (0.250, 0.250, 0.750): 4 Mn at 2.55 Å
D) P6_3mc, 51.3 Å³ per formula unit, relative energy 1.4 kJ/mol; a = 4.182 Å, c = 6.772 Å
   Mn (0.667, 0.333, 0.499): 4 Se at 2.55 Å
   Se (0.667, 0.333, 0.877): 4 Mn at 2.55 Å
E) P6_3/mmc, 40.3 Å³ per formula unit, relative energy 0.2 kJ/mol; a = 3.831 Å, c = 6.343 Å
   Mn (0.000, 0.000, 0.000): 6 Se at 2.72 Å
   Se (0.667, 0.333, 0.250): 6 Mn at 2.72 Å

* * *

## Polymorphs of MnSeO4 (±0.9 kcal/mol)

a) Cmcm, 77.7 Å³ per formula unit, relative energy 0.0 kcal/mol
   Mn: 6 O at 2.11–2.22 Å
   Se: 4 O at 1.62–1.66 Å
   O: 1 Se at 1.62 Å, 1 Mn at 2.11 Å
   O: 1 Se at 1.66 Å, 2 Mn at 2.22 Å
b) Pnma, 80.8 Å³ per formula unit, relative energy 31.2 kcal/mol
   Mn: 6 O at 1.63–2.21 Å
   Se: 3 O at 1.65–1.73 Å
   O: 1 Se at 1.65 Å, 1 Mn at 2.00 Å
   O: 1 Se at 1.73 Å, 2 Mn at 1.98–2.21 Å
   O: 1 Mn at 1.63 Å
c) Pnma, 79.7 Å³ per formula unit, relative energy 0.2 kcal/mol
   Mn: 6 O at 2.09–2.31 Å
   Se: 4 O at 1.62–1.65 Å
   O: 1 Se at 1.62 Å, 1 Mn at 2.09 Å
   O: 1 Se at 1.65 Å, 2 Mn at 2.31 Å
   O: 1 Se at 1.65 Å, 2 Mn at 2.18 Å
d) P2_1/c, 80.8 Å³ per formula unit, relative energy 31.2 kcal/mol
   Mn: 6 O at 1.63–2.22 Å
   Se: 3 O at 1.65–1.73 Å
   O: 1 Mn at 1.63 Å
   O: 1 Se at 1.73 Å, 2 Mn at 1.98–2.22 Å
   O: 1 Se at 1.73 Å, 2 Mn at 1.98–2.21 Å
   O: 1 Se at 1.65 Å, 1 Mn at 2.00 Å
e) Ama2, 87.0 Å³ per formula unit, relative energy 33.1 kcal/mol
   Mn: 6 O at 1.63–2.21 Å
   Se: 3 O at 1.65–1.73 Å
   O: 1 Se at 1.65 Å, 1 Mn at 2.01 Å
   O: 1 Mn at 1.63 Å
   O: 1 Se at 1.73 Å, 2 Mn at 1.98–2.21 Å

* * *

## Polymorphs of MnSeO5 (±5 kJ/mol)

A) C2/c, 82.5 Å³ per formula unit, relative energy 0.0 kJ/mol
   Mn: 6 O at 1.80–1.95 Å
   Se: 4 O at 1.64 Å
   O: 1 Se at 1.64 Å, 1 Mn at 1.95 Å
   O: 1 Se at 1.64 Å, 1 Mn at 1.94 Å
   O: 2 Mn at 1.80 Å
B) Cc, 84.5 Å³ per formula unit, relative energy 173.4 kJ/mol
   Mn: 6 O at 1.75–2.06 Å
   Se: 4 O at 1.66–1.69 Å
   O: 1 Se at 1.66 Å, 1 Mn at 1.98 Å
   O: 1 Se at 1.67 Å, 1 Mn at 1.96 Å
   O: 1 Se at 1.68 Å, 1 Mn at 1.98 Å
   O: 1 Se at 1.69 Å, 1 Mn at 1.96 Å
   O: 2 Mn at 1.75–2.06 Å
C) P2_1/c, 87.6 Å³ per formula unit, relative energy 118.6 kJ/mol
   Mn: 6 O at 1.58–2.15 Å
   Se: 3 O at 1.66–1.76 Å
   O: 1 Se at 1.76 Å, 2 Mn at 1.98–2.10 Å
   O: 1 Se at 1.74 Å, 1 Mn at 1.88 Å
   O: 1 Se at 1.66 Å, 1 Mn at 2.15 Å
   O: 1 Mn at 1.58 Å
   O: 1 Mn at 1.60 Å

* * *

## Polymorphs of MnSi2O6 (±1.4 kcal/mol)

A) C2/c, 96.3 Å³ per formula unit, relative energy 0.0 kcal/mol; a = 9.332 Å, b = 8.406 Å, c = 5.242 Å, β = 110.5 °
   Mn: 6 O at 1.80–1.99 Å
   Si: 4 O at 1.60–1.66 Å
   O: 1 to 2 Si at 1.60–1.66 Å, 0 to 2 Mn at 1.80–1.99 Å

B) Pbca, 95.7 Å³ per formula unit, relative energy 1.2 kcal/mol; a = 5.215 Å, b = 17.435 Å, c = 8.423 Å
   Mn: 6 O at 1.80–1.99 Å
   Si: 4 O at 1.59–1.67 Å
   O: 1 to 2 Si at 1.59–1.67 Å, 0 to 2 Mn at 1.80–1.99 Å

* * *

## Polymorphs of MnSn (±7 meV/atom)

1) F-43m, 59.5 Å³ per formula unit, relative energy 698 meV/atom
   Mn: 4 Sn at 2.68 Å
   Sn: 4 Mn at 2.68 Å
2) R-3m, 42.6 Å³ per formula unit, relative energy 172 meV/atom
   Mn: 6 Sn at 2.77 Å
   Sn: 6 Mn at 2.77 Å
3) Pm-3m, 39.7 Å³ per formula unit, relative energy 116 meV/atom
   Mn: 8 Sn at 2.96 Å, 6 Mn at 3.41 Å
   Sn: 8 Mn at 2.96 Å, 6 Sn at 3.41 Å
4) P6_3/mmc, 40.4 Å³ per formula unit, relative energy 0 meV/atom
   Mn: 6 Sn at 2.74 Å, 2 Mn at 2.81 Å
   Sn: 6 Mn at 2.74 Å